## Crystal structures (calculated, ±5 kJ/mol per atom)

CrH16C3P3NO12
Space group P2_1/c (No. 14), 144 atoms in the conventional cell
Cell: a = 9.192 Å, b = 15.907 Å, c = 9.728 Å, β = 115.73 °
Cr ×4 at 0.0385 0.2927 0.1687
P ×4 at 0.0462 0.1168 0.3779
P ×4 at 0.6762 0.2207 0.0010
P ×4 at 0.4524 0.0319 0.2276
H ×4 at 0.9094 0.0732 0.1170
H ×4 at 0.9110 0.9926 0.2424
H ×4 at 0.5572 0.1762 0.1610
H ×4 at 0.7621 0.2006 0.2736
H ×4 at 0.7159 0.9705 0.3050
H ×4 at 0.7329 0.0651 0.4038
H ×4 at 0.2926 0.1825 0.1701
H ×4 at 0.2156 0.2270 0.0094
H ×4 at 0.3540 0.3338 0.3330
H ×4 at 0.8987 0.3417 0.3757
H ×4 at 0.2785 0.3914 0.4152
H ×4 at 0.8161 0.4014 0.2395
H ×4 at 0.2728 0.0800 0.3700
H ×4 at 0.5327 0.3394 0.9372
H ×4 at 0.6535 0.0485 0.0771
H ×4 at 0.4302 0.8969 0.2419
C ×4 at 0.8921 0.0596 0.2188
C ×4 at 0.6788 0.1694 0.1694
C ×4 at 0.6713 0.0347 0.2933
N ×4 at 0.7189 0.0779 0.1821
O ×4 at 0.0670 0.2026 0.3255
O ×4 at 0.2518 0.3490 0.3353
O ×4 at 0.2371 0.2326 0.1153
O ×4 at 0.9189 0.3756 0.3026
O ×4 at 0.0059 0.3858 0.0117
O ×4 at 0.8449 0.2244 0.0115
O ×4 at 0.4202 0.9486 0.2956
O ×4 at 0.3765 0.0321 0.0566
O ×4 at 0.4037 0.1034 0.3015
O ×4 at 0.1979 0.0606 0.4122
O ×4 at 0.6208 0.3102 0.0241
O ×4 at 0.5551 0.1769 0.8623
Volume 320.3 Å³ per formula unit, formation energy -4108 kJ/mol

CrH8C4N6S4
Space group P-1 (No. 2), 23 atoms in the conventional cell
Cell: a = 3.906 Å, b = 7.473 Å, c = 10.126 Å, α = 91.68 °, β = 99.79 °, γ = 104.45 °
Cr ×1 at 0.0000 0.0000 0.0000
H ×2 at 0.3360 0.9135 0.2865
H ×2 at 0.5173 0.7700 0.3956
H ×2 at 0.5887 0.4705 0.1314
H ×2 at 0.6454 0.5063 0.3044
C ×2 at 0.4489 0.6975 0.1953
C ×2 at 0.9517 0.8212 0.7072
S ×2 at 0.3259 0.7540 0.0329
S ×2 at 0.9959 0.7114 0.5730
N ×2 at 0.4220 0.7976 0.3009
N ×2 at 0.5731 0.5489 0.2123
N ×2 at 0.9226 0.9005 0.8053
Volume 281.2 Å³ per formula unit, formation energy -329 kJ/mol

CrH6C3N3S6
Space group R-3 (No. 148), 114 atoms in the conventional cell
Cell: a = 13.218 Å, c = 11.133 Å
Cr ×6 at 0.0000 0.0000 0.2447
H ×18 at 0.0174 0.3289 0.6577
H ×18 at 0.9693 0.2427 0.5294
C ×18 at 0.1999 0.9743 0.2517
S ×18 at 0.1715 0.0486 0.3604
S ×18 at 0.7686 0.2542 0.4691
N ×18 at 0.9575 0.2919 0.5916
Volume 280.7 Å³ per formula unit, formation energy -328 kJ/mol